# Crystal structures (calculated, machine-learned potential, ±0.7 kcal/mol per atom)

### MgEu2Ti2Cl2O6
Space group C2/m (No. 12), 26 atoms in the conventional cell
Cell: a = 12.215 Å, b = 3.596 Å, c = 9.232 Å, β = 103.52 °
Eu ×4 at 0.7396 0.5000 0.2340; neighbours 4 O at 2.39–2.44 Å, 3 Cl at 2.90–3.05 Å
Mg ×2 at 0.5000 0.0000 0.0000; neighbours 2 O at 2.02 Å, 4 Cl at 2.55 Å
Ti ×4 at 0.9231 0.5000 0.5987; neighbours 5 O at 1.76–2.07 Å
Cl ×4 at 0.8777 0.0000 0.0784; neighbours 2 Mg at 2.55 Å, 3 Eu at 2.90–3.05 Å
O ×4 at 0.8960 0.5000 0.7947; neighbours 1 Ti at 1.91 Å, 1 Mg at 2.02 Å, 2 Eu at 2.42 Å
O ×4 at 0.9296 0.5000 0.3768; neighbours 2 Ti at 1.76–2.07 Å, 1 Eu at 2.39 Å
O ×4 at 0.8597 0.0000 0.5650; neighbours 2 Ti at 1.95 Å, 1 Eu at 2.44 Å
Volume 197.1 Å³ per formula unit, formation energy -917 kcal/mol

### EuMoClO4
Space group C2/m (No. 12), 28 atoms in the conventional cell
Cell: a = 10.290 Å, b = 7.317 Å, c = 6.872 Å, β = 106.71 °
Eu ×4 at 0.7204 0.5000 0.6100; neighbours 6 O at 2.33–2.58 Å, 2 Cl at 2.73–2.76 Å
Mo ×4 at 0.8630 0.5000 0.2314; neighbours 4 O at 1.74–1.79 Å
Cl ×4 at 0.4900 0.5000 0.7392; neighbours 2 Eu at 2.73–2.76 Å
O ×8 at 0.8024 0.6868 0.3487; neighbours 1 Mo at 1.79 Å, 2 Eu at 2.33–2.58 Å
O ×4 at 0.9602 0.5000 0.7055; neighbours 1 Mo at 1.74 Å, 1 Eu at 2.36 Å
O ×4 at 0.7948 0.5000 0.9690; neighbours 1 Mo at 1.74 Å, 1 Eu at 2.36 Å
Volume 123.9 Å³ per formula unit, formation energy -406 kcal/mol